Relaxed crystal structures (computed, ±0.07 eV/atom)

### ZrTiAs
Space group I4/mmm (No. 139), 12 atoms in the conventional cell
Cell: a = 3.773 Å, c = 14.714 Å
Zr ×4 at 0.5000 0.5000 0.1789; neighbours 5 As at 2.76–2.82 Å, 4 Ti at 3.24 Å, 8 Zr at 3.39–3.77 Å
Ti ×4 at 0.5000 0.0000 0.5000; neighbours 8 Ti at 2.67–3.77 Å, 4 As at 2.68 Å, 4 Zr at 3.24 Å
As ×4 at 0.0000 0.0000 0.1297; neighbours 4 Ti at 2.68 Å, 5 Zr at 2.76–2.82 Å
Volume 52.4 Å³ per formula unit, formation energy -1.106 eV/atom

### TmAs
Space group Fm-3m (No. 225), 8 atoms in the conventional cell
Cell: a = 5.712 Å
Tm ×4 at 0.0000 0.0000 0.0000; neighbours 6 As at 2.86 Å, 12 Tm at 4.04 Å
As ×4 at 0.0000 0.5000 0.0000; neighbours 6 Tm at 2.86 Å
Volume 46.6 Å³ per formula unit, formation energy -1.721 eV/atom

### U3As4
Space group I-43d (No. 220), 28 atoms in the conventional cell
Cell: a = 8.504 Å
U ×12 at 0.0000 0.7500 0.1250; neighbours 8 As at 2.90–2.98 Å, 12 U at 3.98–4.75 Å
As ×16 at 0.8291 0.8291 0.8291; neighbours 6 U at 2.90–2.98 Å
Volume 153.7 Å³ per formula unit, formation energy -1.118 eV/atom